Relaxed crystal structures (computed, from a machine-learned potential, ±0.03 eV per atom)

### LuSeO3F
Space group P2_1/c (No. 14), 24 atoms in the conventional cell
Cell: a = 6.462 Å, b = 6.791 Å, c = 7.035 Å, β = 98.61 °
Lu ×4; neighbours 2 F at 2.15 Å, 6 O at 2.23–2.58 Å
Se ×4; neighbours 3 O at 1.67–1.74 Å
O ×4; neighbours 1 Se at 1.67 Å, 1 Lu at 2.23 Å
O ×4; neighbours 1 Se at 1.74 Å, 3 Lu at 2.37–2.58 Å
O ×4; neighbours 1 Se at 1.71 Å, 2 Lu at 2.31–2.35 Å
F ×4; neighbours 2 Lu at 2.15 Å
Volume 76.3 Å³ per formula unit, formation energy -15.81 eV per formula unit

---

### LuSeO3F
Space group P2_1/m (No. 11), 12 atoms in the conventional cell
Cell: a = 4.289 Å, b = 6.867 Å, c = 6.437 Å, β = 96.25 °
Lu ×2; neighbours 2 F at 2.14–2.15 Å, 5 O at 2.23–2.34 Å
Se ×2; neighbours 3 O at 1.66–1.71 Å
O ×2; neighbours 1 Se at 1.66 Å, 1 Lu at 2.23 Å
O ×4; neighbours 1 Se at 1.71 Å, 2 Lu at 2.24–2.34 Å
F ×2; neighbours 2 Lu at 2.14–2.15 Å
Volume 94.2 Å³ per formula unit, formation energy -15.77 eV per formula unit

---

### LuPtF7
Space group P2_1/c (No. 14), 36 atoms in the conventional cell
Cell: a = 8.618 Å, b = 5.358 Å, c = 11.678 Å, β = 117.48 °
Lu ×4; neighbours 8 F at 2.12–2.33 Å
Pt ×4; neighbours 6 F at 1.92 Å
F ×4; neighbours 1 Pt at 1.92 Å, 1 Lu at 2.33 Å
F ×4; neighbours 1 Pt at 1.92 Å, 1 Lu at 2.25 Å
F ×4; neighbours 1 Pt at 1.92 Å, 1 Lu at 2.19 Å
F ×4; neighbours 1 Pt at 1.92 Å, 1 Lu at 2.23 Å
F ×4; neighbours 1 Pt at 1.93 Å, 1 Lu at 2.22 Å
F ×4; neighbours 1 Pt at 1.92 Å, 1 Lu at 2.30 Å
F ×4; neighbours 2 Lu at 2.12–2.14 Å
Volume 119.6 Å³ per formula unit, formation energy -24.42 eV per formula unit

---

### RbLu3F10
Space group Cmce (No. 64), 112 atoms in the conventional cell
Cell: a = 8.392 Å, b = 13.068 Å, c = 15.959 Å
Rb ×4; neighbours 12 F at 2.99–3.53 Å
Rb ×4; neighbours 8 F at 2.85–2.92 Å
Lu ×16; neighbours 7 F at 2.12–2.28 Å
Lu ×8; neighbours 7 F at 2.14–2.36 Å
F ×8; neighbours 3 Lu at 2.28–2.36 Å
F ×8; neighbours 2 Lu at 2.13 Å
F ×8; neighbours 2 Lu at 2.15 Å, 1 Rb at 3.53 Å
F ×16; neighbours 2 Lu at 2.19–2.21 Å, 2 Rb at 2.92–2.99 Å
F ×8; neighbours 2 Lu at 2.13 Å, 1 Rb at 3.01 Å
F ×16; neighbours 2 Lu at 2.16–2.19 Å, 2 Rb at 2.85–3.21 Å
F ×16; neighbours 2 Lu at 2.12–2.14 Å
Volume 218.8 Å³ per formula unit, formation energy -58.91 eV per formula unit

---

### Rb3LuF6
Space group Fm-3m (No. 225), 40 atoms in the conventional cell
Cell: a = 9.429 Å
Rb ×8; neighbours 12 F at 3.34 Å
Rb ×4; neighbours 6 F at 2.60 Å
Lu ×4; neighbours 6 F at 2.11 Å
F ×24; neighbours 1 Lu at 2.11 Å, 5 Rb at 2.60–3.34 Å
Volume 209.6 Å³ per formula unit, formation energy -35.02 eV per formula unit
Same arrangement of atoms: Rb3EuF6, Cs3SbF6, Rb3AlF6, Rb3ScCl6

---

### LuSnF7
Space group P2_1/c (No. 14), 36 atoms in the conventional cell
Cell: a = 8.710 Å, b = 5.474 Å, c = 11.753 Å, β = 117.52 °
Lu ×4; neighbours 8 F at 2.13–2.30 Å
Sn ×4; neighbours 6 F at 1.94–1.96 Å
F ×4; neighbours 1 Sn at 1.95 Å, 1 Lu at 2.30 Å
F ×4; neighbours 1 Sn at 1.95 Å, 1 Lu at 2.23 Å
F ×4; neighbours 1 Sn at 1.96 Å, 1 Lu at 2.19 Å
F ×4; neighbours 1 Sn at 1.94 Å, 1 Lu at 2.25 Å
F ×4; neighbours 1 Sn at 1.96 Å, 1 Lu at 2.22 Å
F ×4; neighbours 1 Sn at 1.95 Å, 1 Lu at 2.29 Å
F ×4; neighbours 2 Lu at 2.13–2.16 Å
Volume 124.2 Å³ per formula unit, formation energy -31.17 eV per formula unit

Relaxed crystal structures (±0.03 eV/atom)

Sr4Lu3F17
Space group P1 (No. 1), 48 atoms in the conventional cell
Cell: a = 8.853 Å, b = 8.858 Å, c = 8.901 Å, α = 72.85 °, β = 73.16 °, γ = 73.05 °
Sr ×1 at 0.0996 0.6956 0.9593; neighbours 11 F at 2.45–3.23 Å
Sr ×1 at 0.7317 0.7382 0.7353; neighbours 10 F at 2.45–2.80 Å
Sr ×1 at 0.9411 0.1104 0.6908; neighbours 11 F at 2.44–2.97 Å
Sr ×1 at 0.3040 0.0481 0.8978; neighbours 11 F at 2.44–3.20 Å
Sr ×1 at 0.6855 0.9449 0.1132; neighbours 11 F at 2.45–3.01 Å
Sr ×1 at 0.0463 0.8931 0.3129; neighbours 11 F at 2.45–3.12 Å
Sr ×1 at 0.2614 0.2685 0.2657; neighbours 10 F at 2.44–2.74 Å
Sr ×1 at 0.8912 0.3091 0.0559; neighbours 11 F at 2.44–2.96 Å
Lu ×1 at 0.5347 0.3868 0.8425; neighbours 8 F at 2.17–2.25 Å
Lu ×1 at 0.3871 0.8443 0.5348; neighbours 8 F at 2.19–2.28 Å
Lu ×1 at 0.1559 0.4662 0.6124; neighbours 8 F at 2.17–2.26 Å
Lu ×1 at 0.8208 0.5297 0.3897; neighbours 9 F at 2.19–2.39 Å
Lu ×1 at 0.6114 0.1788 0.4614; neighbours 9 F at 2.18–2.50 Å
Lu ×1 at 0.4717 0.6065 0.1722; neighbours 9 F at 2.19–2.58 Å
F ×1 at 0.0044 0.9937 0.0052; neighbours 6 Sr at 2.64–2.84 Å
F ×1 at 0.5419 0.8270 0.9786; neighbours 1 Lu at 2.30 Å, 3 Sr at 2.50–2.56 Å
F ×1 at 0.8571 0.8650 0.8638; neighbours 4 Sr at 2.44–2.47 Å
F ×1 at 0.6454 0.5132 0.9545; neighbours 2 Lu at 2.25–2.30 Å, 2 Sr at 2.47–2.59 Å
F ×1 at 0.9815 0.5490 0.8275; neighbours 1 Lu at 2.24 Å, 3 Sr at 2.54–2.61 Å
F ×1 at 0.7429 0.2094 0.9244; neighbours 1 Lu at 2.19 Å, 3 Sr at 2.46–2.54 Å
F ×1 at 0.8232 0.9799 0.5478; neighbours 1 Lu at 2.31 Å, 3 Sr at 2.48–2.56 Å
F ×1 at 0.2091 0.9156 0.7452; neighbours 1 Lu at 2.19 Å, 3 Sr at 2.47–2.57 Å
F ×1 at 0.5080 0.9645 0.6467; neighbours 2 Lu at 2.28–2.33 Å, 2 Sr at 2.49–2.58 Å
F ×1 at 0.4584 0.6510 0.7384; neighbours 2 Lu at 2.19–2.23 Å, 2 Sr at 2.74–3.20 Å
F ×1 at 0.3064 0.3999 0.7892; neighbours 2 Lu at 2.17–2.19 Å, 2 Sr at 2.98–3.23 Å
F ×1 at 0.7471 0.4500 0.6566; neighbours 2 Lu at 2.20–2.22 Å, 2 Sr at 2.80–2.97 Å
F ×1 at 0.9516 0.6454 0.5144; neighbours 2 Lu at 2.23–2.39 Å, 2 Sr at 2.48–2.57 Å
F ×1 at 0.6083 0.2029 0.6987; neighbours 2 Lu at 2.18–2.20 Å, 2 Sr at 2.80–3.20 Å
F ×1 at 0.0782 0.2563 0.7898; neighbours 1 Lu at 2.19 Å, 3 Sr at 2.48–2.55 Å
F ×1 at 0.6507 0.7486 0.4565; neighbours 2 Lu at 2.20 Å, 2 Sr at 2.75–3.01 Å
F ×1 at 0.2085 0.6989 0.5854; neighbours 2 Lu at 2.17 Å, 2 Sr at 3.00–3.18 Å
F ×1 at 0.5603 0.4764 0.4425; neighbours 3 Lu at 2.37–2.58 Å
F ×1 at 0.8289 0.2803 0.3878; neighbours 2 Lu at 2.19 Å, 2 Sr at 2.79–2.97 Å
F ×1 at 0.3453 0.2593 0.5418; neighbours 2 Lu at 2.20–2.22 Å, 2 Sr at 2.74–3.15 Å
F ×1 at 0.9132 0.7411 0.2213; neighbours 1 Lu at 2.22 Å, 3 Sr at 2.45–2.50 Å
F ×1 at 0.4150 0.8016 0.2975; neighbours 2 Lu at 2.19 Å, 2 Sr at 2.88–3.10 Å
F ×1 at 0.0390 0.3557 0.4895; neighbours 2 Lu at 2.26–2.31 Å, 2 Sr at 2.49–2.57 Å
F ×1 at 0.2575 0.5402 0.3493; neighbours 2 Lu at 2.19–2.22 Å, 2 Sr at 2.71–3.12 Å
F ×1 at 0.7190 0.6052 0.1720; neighbours 2 Lu at 2.19–2.22 Å, 2 Sr at 2.84–2.94 Å
F ×1 at 0.5492 0.3376 0.2345; neighbours 2 Lu at 2.21 Å, 2 Sr at 2.71–2.96 Å
F ×1 at 0.4854 0.0485 0.3563; neighbours 2 Lu at 2.23–2.33 Å, 2 Sr at 2.48–2.58 Å
F ×1 at 0.7842 0.0784 0.2588; neighbours 1 Lu at 2.22 Å, 3 Sr at 2.45–2.51 Å
F ×1 at 0.1711 0.0223 0.4550; neighbours 1 Lu at 2.24 Å, 3 Sr at 2.51–2.59 Å
F ×1 at 0.2579 0.7831 0.0930; neighbours 1 Lu at 2.22 Å, 3 Sr at 2.47–2.54 Å
F ×1 at 0.0216 0.4558 0.1734; neighbours 1 Lu at 2.32 Å, 3 Sr at 2.47–2.55 Å
F ×1 at 0.3518 0.4919 0.0413; neighbours 2 Lu at 2.25–2.36 Å, 2 Sr at 2.49–2.57 Å
F ×1 at 0.1379 0.1384 0.1401; neighbours 4 Sr at 2.44–2.47 Å
F ×1 at 0.4507 0.1726 0.0204; neighbours 1 Lu at 2.24 Å, 3 Sr at 2.54–2.58 Å
Volume 310.9 Å³ per formula unit, formation energy -4.360 eV/atom

---

LuZr3F15
Space group P-1 (No. 2), 76 atoms in the conventional cell
Cell: a = 8.001 Å, b = 8.003 Å, c = 16.013 Å, α = 100.06 °, β = 100.13 °, γ = 100.08 °
Lu ×2 at 0.8237 0.6776 0.1258; neighbours 8 F at 2.18–2.28 Å
Lu ×2 at 0.3198 0.7514 0.5885; neighbours 8 F at 2.18–2.25 Å
Zr ×2 at 0.3238 0.7499 0.0875; neighbours 8 F at 2.03–2.24 Å
Zr ×2 at 0.2532 0.8240 0.3383; neighbours 8 F at 2.03–2.23 Å
Zr ×2 at 0.7523 0.7488 0.3757; neighbours 6 F at 1.99–2.02 Å
Zr ×2 at 0.2475 0.8230 0.8383; neighbours 8 F at 2.01–2.23 Å
Zr ×2 at 0.8201 0.6749 0.6248; neighbours 8 F at 2.03–2.22 Å
Zr ×2 at 0.7481 0.7493 0.8753; neighbours 6 F at 1.98–2.01 Å
F ×2 at 0.2257 0.9926 0.1138; neighbours 2 Zr at 2.01–2.22 Å
F ×2 at 0.5353 0.9648 0.1206; neighbours 2 Zr at 2.11–2.12 Å
F ×2 at 0.8500 0.9599 0.1609; neighbours 1 Zr at 2.02 Å, 1 Lu at 2.19 Å
F ×2 at 0.2140 0.9948 0.6097; neighbours 1 Zr at 1.99 Å, 1 Lu at 2.25 Å
F ×2 at 0.3518 0.8134 0.2221; neighbours 2 Zr at 2.09–2.14 Å
F ×2 at 0.0462 0.7563 0.2362; neighbours 1 Zr at 2.03 Å, 1 Lu at 2.19 Å
F ×2 at 0.5411 0.9720 0.6321; neighbours 1 Zr at 2.03 Å, 1 Lu at 2.19 Å
F ×2 at 0.0621 0.6863 0.0753; neighbours 1 Zr at 2.03 Å, 1 Lu at 2.19 Å
F ×2 at 0.7760 0.7836 0.0028; neighbours 1 Zr at 1.98 Å, 1 Lu at 2.28 Å
F ×2 at 0.0119 0.7745 0.3898; neighbours 2 Zr at 2.02–2.23 Å
F ×2 at 0.3193 0.8536 0.4691; neighbours 1 Zr at 2.03 Å, 1 Lu at 2.21 Å
F ×2 at 0.8468 0.9465 0.6572; neighbours 2 Zr at 2.11 Å
F ×2 at 0.5421 0.6523 0.0912; neighbours 1 Zr at 2.03 Å, 1 Lu at 2.19 Å
F ×2 at 0.7201 0.7249 0.2480; neighbours 1 Zr at 1.99 Å, 1 Lu at 2.25 Å
F ×2 at 0.4916 0.7196 0.3603; neighbours 2 Zr at 2.02–2.21 Å
F ×2 at 0.3450 0.8236 0.7307; neighbours 1 Zr at 2.01 Å, 1 Lu at 2.21 Å
F ×2 at 0.0304 0.7475 0.7322; neighbours 2 Zr at 2.10–2.12 Å
F ×2 at 0.0390 0.6813 0.5763; neighbours 1 Zr at 2.03 Å, 1 Lu at 2.18 Å
F ×2 at 0.7721 0.7778 0.5048; neighbours 2 Zr at 2.02–2.22 Å
F ×2 at 0.0067 0.7768 0.8899; neighbours 2 Zr at 2.01–2.22 Å
F ×2 at 0.3141 0.8506 0.9739; neighbours 2 Zr at 2.11 Å
F ×2 at 0.2753 0.5079 0.1402; neighbours 2 Zr at 2.00–2.24 Å
F ×2 at 0.1866 0.5520 0.3240; neighbours 2 Zr at 2.11 Å
F ×2 at 0.5588 0.6509 0.5929; neighbours 1 Zr at 2.03 Å, 1 Lu at 2.20 Å
F ×2 at 0.7204 0.7247 0.7460; neighbours 2 Zr at 2.01–2.22 Å
F ×2 at 0.4899 0.7212 0.8636; neighbours 2 Zr at 2.01–2.23 Å
F ×2 at 0.7477 0.4571 0.0153; neighbours 1 Zr at 2.04 Å, 1 Lu at 2.18 Å
F ×2 at 0.2492 0.5328 0.4776; neighbours 1 Zr at 2.04 Å, 1 Lu at 2.18 Å
F ×2 at 0.8198 0.4386 0.1759; neighbours 1 Zr at 2.03 Å, 1 Lu at 2.20 Å
F ×2 at 0.7271 0.4927 0.3594; neighbours 1 Zr at 1.99 Å, 1 Lu at 2.25 Å
Volume 242.8 Å³ per formula unit, formation energy -4.069 eV/atom

---

MgF2
Space group I4_1/amd (No. 141), 12 atoms in the conventional cell, origin choice 2
Cell: a = 3.859 Å, c = 9.515 Å
Mg ×4 at 0.0000 0.2500 0.3750; neighbours 6 F at 1.96–2.01 Å
F ×8 at 0.0000 0.7500 0.4141; neighbours 3 Mg at 1.96–2.01 Å
Volume 35.4 Å³ per formula unit, formation energy -3.856 eV/atom